# Crystal structures (calculated, from a machine-learned potential, ±5 kJ/mol per atom)

### HfP2S6
Space group Fdd2 (No. 43), 72 atoms in the conventional cell
Cell: a = 7.549 Å, b = 11.370 Å, c = 21.485 Å
Hf ×8 at 0.0000 0.0000 0.8499
P ×16 at 0.1126 0.9386 0.6888
S ×16 at 0.7564 0.9742 0.9312
S ×16 at 0.7428 0.4770 0.7689
S ×16 at 0.7344 0.0281 0.6141
Volume 230.5 Å³ per formula unit, formation energy -668 kJ/mol

---

### TiS2O8
Space group R3 (No. 146), 99 atoms in the conventional cell
Cell: a = 8.130 Å, c = 22.315 Å
Ti ×3 at 0.0000 0.0000 0.8510
Ti ×3 at 0.6667 0.3333 0.6866
Ti ×3 at 0.3333 0.6667 0.8179
S ×9 at 0.3353 0.9645 0.9157
S ×9 at 0.7190 0.0025 0.7486
O ×9 at 0.0344 0.8200 0.6951
O ×9 at 0.1340 0.9057 0.8976
O ×9 at 0.4095 0.8857 0.8696
O ×9 at 0.4488 0.1614 0.9219
O ×9 at 0.5541 0.8238 0.7729
O ×9 at 0.8620 0.0832 0.7981
O ×9 at 0.6494 0.1395 0.7417
O ×9 at 0.1467 0.4595 0.9719
Volume 141.9 Å³ per formula unit, formation energy -2009 kJ/mol
Same arrangement of atoms: MnS2O8, NiS2O8, FeS2O8, CrS2O8

---

### MnH19C6N2I3
Space group P2_1/c (No. 14), 124 atoms in the conventional cell
Cell: a = 12.704 Å, b = 10.601 Å, c = 11.653 Å, β = 96.38 °
Mn ×4 at 0.2408 0.0529 0.8121
H ×4 at 0.6632 0.1902 0.8079
H ×4 at 0.9850 0.2821 0.7707
H ×4 at 0.1081 0.2932 0.8604
H ×4 at 0.0239 0.1616 0.8733
H ×4 at 0.9985 0.0105 0.7208
H ×4 at 0.0708 0.0215 0.5994
H ×4 at 0.9656 0.1299 0.6147
H ×4 at 0.1865 0.2013 0.5818
H ×4 at 0.2048 0.3130 0.6947
H ×4 at 0.0823 0.3088 0.6038
H ×4 at 0.7309 0.0024 0.6466
H ×4 at 0.8037 0.0528 0.7795
H ×4 at 0.7764 0.1615 0.6625
H ×4 at 0.5499 0.0858 0.5962
H ×4 at 0.6022 0.2416 0.6155
H ×4 at 0.4969 0.1908 0.6946
H ×4 at 0.5327 0.0423 0.8509
H ×4 at 0.6631 0.9809 0.8846
H ×4 at 0.5846 0.9331 0.7548
C ×4 at 0.0522 0.2287 0.8130
C ×4 at 0.0303 0.0755 0.6609
C ×4 at 0.1470 0.2517 0.6464
C ×4 at 0.7473 0.0803 0.7067
C ×4 at 0.5679 0.1623 0.6574
C ×4 at 0.6036 0.0098 0.8155
I ×4 at 0.3157 0.9284 0.6367
I ×4 at 0.1561 0.8975 0.9592
I ×4 at 0.3699 0.2277 0.9189
N ×4 at 0.1066 0.1604 0.7264
N ×4 at 0.6467 0.1160 0.7518
Volume 389.9 Å³ per formula unit, formation energy -828 kJ/mol